## CdA2S4 in I-42d (No. 122): A = La, Ce, Pr, Nd, Sm and Gd (computed, from a machine-learned potential, ±3 kJ/mol per atom)

| compound | a (Å) | c (Å) | volume per formula unit (Å³) | A–S distance (Å) | formation energy from the elements (kJ/mol) |
| --- | --- | --- | --- | --- | --- |
| CdLa2S4 | 8.454 | 8.928 | 159.5 | 2.82 | −1301 |
| CdCe2S4 | 8.380 | 8.832 | 155.1 | 2.79 | −1291 |
| CdPr2S4 | 8.347 | 8.764 | 152.7 | 2.77 | −1271 |
| CdNd2S4 | 8.319 | 8.715 | 150.8 | 2.76 | −1270 |
| CdSm2S4 | 8.290 | 8.631 | 148.3 | 2.74 | −1255 |
| CdGd2S4 | 8.233 | 8.573 | 145.3 | 2.72 | −1254 |

---

## Reactions of solids, 0 K

3 CdS + 2 GdBr3 → 3 CdBr2 + Gd2S3   3 ± 7 kcal/mol
3 BeBr2 + 2 AlI3 → 3 BeI2 + 2 AlBr3   10 ± 3 kcal/mol
3 Ag2O + 2 AlI3 → 6 AgI + Al2O3   -322 ± 7 kcal/mol
Rb2S + BaCl2 → 2 RbCl + BaS   -31 ± 3 kcal/mol
3 SrO + 2 GdBr3 → 3 SrBr2 + Gd2O3   -136 ± 5 kcal/mol
2 Ga2Se3 + 3 ZrTe2 → 2 Ga2Te3 + 3 ZrSe2   -26 ± 13 kcal/mol

---

CdS + 2 Y2S3 -> CdY4S7   0.41 ± 0.3 eV
6 NaCl + MnCl2 -> Na6MnCl8   -0.06 ± 0.11 eV
2 MgSe + Al2Se3 -> Mg2Al2Se5   0.00 ± 0.3 eV

---

## Mixtures of solids and their lowest-energy products at 0 K

CdS + 4 Pt ⟶ Pt3Cd + PtS   -6 ± 20 kJ/mol
3 SiO2 + 4 Al ⟶ 3 Si + 2 Al2O3   -604 ± 20 kJ/mol
Sb2Se3 + 2 La ⟶ 2 Sb + La2Se3   -977 ± 30 kJ/mol

---

## Crystal structures of Mg6CdSb (±5 kJ/mol)

A) Amm2, 178.9 Å³ per formula unit, relative energy 0.0 kJ/mol; a = 5.249 Å, b = 6.166 Å, c = 11.051 Å
   Mg (0.500, 0.252, 0.091): 2 Cd at 2.97–3.36 Å, 8 Mg at 3.06–3.33 Å, 2 Sb at 3.10 Å
   Mg (0.500, 0.000, 0.334): 2 Cd at 3.10 Å, 10 Mg at 3.10–3.24 Å
   Mg (0.000, 0.747, 0.405): 8 Mg at 3.04–3.33 Å, 2 Cd at 3.07 Å, 2 Sb at 3.11–3.21 Å
   Mg (0.000, 0.000, 0.162): 2 Sb at 3.09 Å, 10 Mg at 3.11–3.24 Å
   Cd (0.500, 0.500, 0.362): 10 Mg at 2.97–3.36 Å, 2 Sb at 3.52 Å
   Sb (0.000, 0.500, 0.149): 10 Mg at 3.09–3.21 Å, 2 Cd at 3.52 Å

B) Amm2, 178.7 Å³ per formula unit, relative energy 7.7 kJ/mol; a = 5.094 Å, b = 6.609 Å, c = 10.615 Å
   Mg (0.000, 0.749, 0.087): 2 Cd at 3.10–3.15 Å, 2 Sb at 3.11–3.14 Å, 8 Mg at 3.14–3.32 Å
   Mg (0.500, 0.758, 0.915): 8 Mg at 3.08–3.41 Å, 2 Cd at 3.12 Å, 2 Sb at 3.18 Å
   Mg (0.500, 0.500, 0.165): 10 Mg at 3.09–3.30 Å, 2 Cd at 3.12 Å
   Mg (0.500, 0.500, 0.663): 10 Mg at 3.08–3.30 Å, 2 Sb at 3.13 Å
   Cd (0.000, 0.500, 0.335): 10 Mg at 3.10–3.15 Å, 2 Sb at 3.30 Å
   Sb (0.000, 0.500, 0.834): 10 Mg at 3.11–3.18 Å, 2 Cd at 3.30 Å

---

## Reactions of solids, 0 K

4 CdSe + SiSe2 -> Cd4SiSe6
Formation energies (kJ/mol): CdSe -145.3; SiSe2 -151.4; Cd4SiSe6 -744.0.
ΔE = 1×(-744.0) − 4×(-145.3) − 1×(-151.4) ≈ -11 ± 30 kJ/mol

Hf3N4 + Sr3N2 -> 3 SrHfN2
Formation energies (kJ/mol): Hf3N4 -1191; Sr3N2 -286; SrHfN2 -589.
ΔE = 3×(-589) − 1×(-1191) − 1×(-286) = -290 ± 40 kJ/mol

SnF4 + MgF2 -> MgSnF6
Formation energies (kJ/mol): SnF4 -1246; MgF2 -1127; MgSnF6 -2448.
ΔE = 1×(-2448) − 1×(-1246) − 1×(-1127) = -75 ± 6 kJ/mol

4 SnS2 + Rb2S -> Rb2Sn4S9
Formation energies (kJ/mol): SnS2 -149.1; Rb2S -350.8; Rb2Sn4S9 -1087.6.
ΔE = 1×(-1087.6) − 4×(-149.1) − 1×(-350.8) ≈ -140 ± 30 kJ/mol

2 PbF2 + BiF3 -> Pb2BiF7
Formation energies (kJ/mol): PbF2 -672; BiF3 -914; Pb2BiF7 -2240.
ΔE = 1×(-2240) − 2×(-672) − 1×(-914) = 18 ± 7 kJ/mol

4 MoO3 + Dy2O3 -> Dy2Mo4O15
Formation energies (kJ/mol): MoO3 -753.0; Dy2O3 -1871.3; Dy2Mo4O15 -5067.5.
ΔE = 1×(-5067.5) − 4×(-753.0) − 1×(-1871.3) ≈ -184 ± 30 kJ/mol

2 TiO2 + Pr2O3 -> Pr2Ti2O7
Formation energies (kJ/mol): TiO2 -948.7; Pr2O3 -1797.9; Pr2Ti2O7 -3848.1.
ΔE = 1×(-3848.1) − 2×(-948.7) − 1×(-1797.9) ≈ -153 ± 18 kJ/mol

HfS2 + Ho2S3 -> Ho2HfS5
Formation energies (kJ/mol): HfS2 -515.1; Ho2S3 -1154.8; Ho2HfS5 -1686.5.
ΔE = 1×(-1686.5) − 1×(-515.1) − 1×(-1154.8) ≈ -17 ± 18 kJ/mol

---

## Mixtures of solids and their lowest-energy products at 0 K

CdSe + As2Se3: no products of lower energy found

InF3 + Mo: no products of lower energy found

SrF2 + Mn: no products of lower energy found

ScN + DyN: no products of lower energy found

EuCl3 + CaCl2: no products of lower energy found

PrI3 + AgI: no products of lower energy found

---

## Crystal structures of CdAl2Se4 (±1.1 kcal/mol)

A) Fd-3m, 155.9 Å³ per formula unit, relative energy 5.9 kcal/mol
   Al: 6 Se at 2.55 Å
   Cd: 4 Se at 2.58 Å
   Se: 3 Al at 2.55 Å, 1 Cd at 2.58 Å

B) I-4, 175.3 Å³ per formula unit, relative energy 0.0 kcal/mol
   Al: 4 Se at 2.39 Å
   Al: 4 Se at 2.39 Å
   Cd: 4 Se at 2.63 Å
   Se: 2 Al at 2.39 Å, 1 Cd at 2.63 Å